## Crystal structures (computed, ±0.05 eV per atom)

### CePd2P2
Space group I4/mmm (No. 139), 10 atoms in the conventional cell
Cell: a = 4.129 Å, c = 9.870 Å
Ce ×2 at 0.0000 0.0000 0.0000; neighbours 10 P at 3.12–3.82 Å, 8 Pd at 3.22 Å, 4 Ce at 4.13 Å
P ×4 at 0.5000 0.5000 0.8874; neighbours 1 P at 2.22 Å, 4 Pd at 2.47 Å, 5 Ce at 3.12–3.82 Å
Pd ×4 at 0.5000 0.0000 0.7500; neighbours 4 P at 2.47 Å, 4 Pd at 2.92 Å, 4 Ce at 3.22 Å
Volume 84.1 Å³ per formula unit, formation energy -5.48 eV per formula unit
Same arrangement of atoms: YbNi2P2, HoRu2P2, UIr2Si2, HoRu2Si2

### DyYTl2
Space group Fm-3m (No. 225), 16 atoms in the conventional cell
Cell: a = 7.483 Å
Dy ×4 at 0.5000 0.5000 0.5000; neighbours 8 Tl at 3.24 Å, 6 Y at 3.74 Å
Y ×4 at 0.5000 0.0000 0.5000; neighbours 8 Tl at 3.24 Å, 6 Dy at 3.74 Å
Tl ×8 at 0.2500 0.2500 0.2500; neighbours 4 Y at 3.24 Å, 4 Dy at 3.24 Å
Volume 104.8 Å³ per formula unit, formation energy -2.12 eV per formula unit
Same arrangement of atoms: PrSmTl2, Be2NiCu, Li2SrIn, Mg2PrTm

### MnO2
Space group R-3m (No. 166), 9 atoms in the conventional cell
Cell: a = 2.851 Å, c = 14.693 Å
Mn ×3 at 0.6667 0.3333 0.3333; neighbours 6 O at 1.90 Å
O ×6 at 0.0000 0.0000 0.6018; neighbours 3 Mn at 1.90 Å
Volume 34.5 Å³ per formula unit, formation energy -5.27 eV per formula unit
Same arrangement of atoms: TiO2, NiS2

### Na2Hf2Si3Ge2S3O24
Space group P1 (No. 1), 108 atoms in the conventional cell
Cell: a = 8.510 Å, b = 8.616 Å, c = 22.334 Å, α = 85.41 °, β = 88.69 °, γ = 60.84 °
Na: neighbours 5 to 7 O at 2.25–3.04 Å
Hf: neighbours 6 O at 1.90–2.30 Å
Si: neighbours 4 O at 1.58–1.66 Å
Ge: neighbours 4 to 5 O at 1.71–2.23 Å
S: neighbours 4 O at 1.42–1.55 Å
O: neighbours 0 to 1 Si at 1.58–1.66 Å, 0 to 1 Hf at 1.90–2.30 Å, 0 to 1 S at 1.42–1.55 Å, 0 to 2 Na at 2.25–3.04 Å, 0 to 1 Ge at 1.71–2.23 Å
Volume 475.1 Å³ per formula unit, formation energy -87.65 eV per formula unit

### Li3NiSiO5
Space group Pna2_1 (No. 33), 40 atoms in the conventional cell
Cell: a = 5.338 Å, b = 15.518 Å, c = 4.828 Å
Li ×4 at 0.1656 0.0915 0.9979; neighbours 4 O at 1.90–2.03 Å
Li ×4 at 0.8368 0.4951 0.5022; neighbours 4 O at 1.93–2.05 Å
Li ×4 at 0.8252 0.3039 0.5097; neighbours 4 O at 1.88–2.02 Å
Si ×4 at 0.6651 0.5982 0.0051; neighbours 4 O at 1.60–1.68 Å
Ni ×4 at 0.6704 0.1999 0.0009; neighbours 4 O at 1.82–1.88 Å
O ×4 at 0.8415 0.2966 0.0983; neighbours 2 Ni at 1.82 Å, 2 Li at 1.99–2.03 Å
O ×4 at 0.8778 0.8983 0.1016; neighbours 1 Si at 1.60 Å, 3 Li at 1.88–1.95 Å
O ×4 at 0.8150 0.5145 0.1041; neighbours 1 Si at 1.60 Å, 3 Li at 1.90–1.95 Å
O ×4 at 0.8122 0.6874 0.1146; neighbours 1 Si at 1.68 Å, 1 Ni at 1.88 Å, 2 Li at 2.01 Å
O ×4 at 0.8202 0.1048 0.1606; neighbours 1 Si at 1.67 Å, 1 Ni at 1.85 Å, 2 Li at 2.01–2.05 Å
Volume 100.0 Å³ per formula unit, formation energy -22.63 eV per formula unit

### KH3F4
Space group R-3c (No. 167), 48 atoms in the conventional cell
Cell: a = 7.423 Å, c = 11.450 Å
K ×6 at 0.6667 0.3333 0.3333; neighbours 8 F at 2.69–2.86 Å
H ×18 at 0.8594 0.5261 0.5833; neighbours 1 F at 0.97 Å
F ×18 at 0.3333 0.9900 0.4167; neighbours 1 H at 0.97 Å, 2 K at 2.69 Å
F ×6 at 0.6667 0.3333 0.5833; neighbours 2 K at 2.86 Å
Volume 91.1 Å³ per formula unit, formation energy -16.83 eV per formula unit